Crystal structures (calculated, machine-learned potential, ±0.05 eV per atom)

### Ba4Cu7Y2O15
Space group Cmmm (No. 65), 56 atoms in the conventional cell
Cell: a = 3.853 Å, b = 50.349 Å, c = 3.816 Å
Ba ×4 at 0.5000 0.3124 0.5000
Ba ×4 at 0.5000 0.4577 0.5000
Y ×4 at 0.5000 0.3849 0.5000
Cu ×4 at 0.0000 0.4180 0.0000
Cu ×4 at 0.0000 0.3518 0.0000
Cu ×2 at 0.5000 0.0000 0.0000
Cu ×4 at 0.0000 0.2699 0.0000
O ×4 at 0.5000 0.4126 0.0000
O ×4 at 0.5000 0.2672 0.0000
O ×4 at 0.0000 0.4128 0.5000
O ×4 at 0.0000 0.4633 0.0000
O ×4 at 0.0000 0.3062 0.0000
O ×4 at 0.0000 0.3565 0.5000
O ×4 at 0.5000 0.3563 0.0000
O ×2 at 0.5000 0.5000 0.0000
Volume 370.1 Å³ per formula unit, formation energy -56.63 eV per formula unit

### Mg14CoFeO16
Space group P4/mmm (No. 123), 32 atoms in the conventional cell
Cell: a = 8.399 Å, c = 4.195 Å
Mg ×2 at 0.5000 0.0000 0.0000
Mg ×4 at 0.5000 0.7513 0.5000
Mg ×4 at 0.0000 0.7500 0.5000
Mg ×4 at 0.7504 0.7504 0.0000
Fe ×1 at 0.5000 0.5000 0.0000
Co ×1 at 0.0000 0.0000 0.0000
O ×4 at 0.7540 0.5000 0.0000
O ×4 at 0.7475 0.0000 0.0000
O ×4 at 0.7499 0.7499 0.5000
O ×1 at 0.5000 0.5000 0.5000
O ×2 at 0.5000 0.0000 0.5000
O ×1 at 0.0000 0.0000 0.5000
Volume 295.9 Å³ per formula unit, formation energy -92.74 eV per formula unit
Same arrangement of atoms: RbMg14YO16, Mg14NiFeO16, SrMg14VO16, Mg14TiVO16

### Na2Al2H4Si3O12
Space group P1 (No. 1), 92 atoms in the conventional cell
Cell: a = 8.897 Å, b = 9.493 Å, c = 15.643 Å, α = 84.70 °, β = 86.42 °, γ = 62.41 °
Na: neighbours 0 to 1 H at 2.29–2.43 Å, 4 to 7 O at 2.19–3.05 Å
Al: neighbours 3 to 5 O at 1.70–2.01 Å, 0 to 1 H at 1.59 Å
Si: neighbours 1 to 4 O at 1.55–1.77 Å, 0 to 1 Si at 2.30–2.35 Å, 0 to 2 H at 1.45–1.51 Å
H: neighbours 0 to 1 Si at 1.45–1.51 Å, 0 to 1 O at 0.96–1.01 Å, 0 to 2 Na at 2.29–2.43 Å, 0 to 1 Al at 1.59 Å
O: neighbours 0 to 2 Si at 1.55–1.77 Å, 0 to 3 Al at 1.70–2.01 Å, 0 to 2 Na at 2.19–3.05 Å, 0 to 2 O at 1.41–1.57 Å, 0 to 1 H at 0.96–1.01 Å
Volume 291.4 Å³ per formula unit, formation energy -43.43 eV per formula unit


Crystal structure (±1.2 kcal/mol per atom)

### K2H3PSeO8
Space group Pc (No. 7), 30 atoms in the conventional cell
Cell: a = 7.111 Å, b = 7.476 Å, c = 9.379 Å, β = 128.33 °
K ×2 at 0.0047 0.4458 0.0039; neighbours 9 O at 2.70–3.10 Å
K ×2 at 0.2133 0.9550 0.9180; neighbours 9 O at 2.68–3.12 Å
P ×2 at 0.7629 0.9631 0.9594; neighbours 4 O at 1.47–1.57 Å
H ×2 at 0.6432 0.2370 0.2455; neighbours 1 O at 1.02 Å
H ×2 at 0.7359 0.2495 0.6090; neighbours 1 O at 1.01 Å
H ×2 at 0.4988 0.1782 0.8121; neighbours 1 O at 1.02 Å
Se ×2 at 0.4665 0.4573 0.9670; neighbours 4 O at 1.62–1.65 Å
O ×2 at 0.5094 0.0419 0.8086; neighbours 1 H at 1.02 Å, 1 P at 1.56 Å, 2 K at 2.88–2.93 Å
O ×2 at 0.4646 0.3770 0.8026; neighbours 1 Se at 1.65 Å, 2 K at 2.99–3.10 Å
O ×2 at 0.7315 0.4555 0.6225; neighbours 1 Se at 1.64 Å, 2 K at 2.82–2.87 Å
O ×2 at 0.7543 0.1154 0.6104; neighbours 1 H at 1.01 Å, 1 P at 1.57 Å, 2 K at 2.96–3.12 Å
O ×2 at 0.7915 0.2004 0.3708; neighbours 1 H at 1.02 Å, 1 P at 1.56 Å, 2 K at 2.92–2.98 Å
O ×2 at 0.4195 0.7104 0.5552; neighbours 1 Se at 1.65 Å, 2 K at 2.78–2.92 Å
O ×2 at 0.2554 0.3951 0.3830; neighbours 1 Se at 1.62 Å, 3 K at 2.68–2.89 Å
O ×2 at 0.9612 0.9074 0.5401; neighbours 1 P at 1.47 Å, 3 K at 2.70–2.85 Å
Volume 195.6 Å³ per formula unit, formation energy -591 kcal/mol